Mixtures of solids and their lowest-energy products at 0 K (computed, from a machine-learned potential)

ReSe2 + USe3: no products of lower energy found
3 FeS + 2 Pu = 3 Fe + Pu2S3   -8.08 ± 0.7 eV
OsO2 + 4 Rb = Os + 2 Rb2O   -3.76 ± 0.14 eV
SbBr3 + Ga = Sb + GaBr3   -1.27 ± 0.1 eV
AgI + Ni: no products of lower energy found
K2Se + U: no products of lower energy found
2 IrF3 + 3 SnF2 = 2 Ir + 3 SnF4   -6.25 ± 0.3 eV
DyN + Mn: no products of lower energy found
LiF + CdF2: no products of lower energy found
Er2Se3 + MoSe2: no products of lower energy found